## Relaxed crystal structures (calculated, ±5 kJ/mol per atom)

PbHfS3
Space group Pnma (No. 62), 20 atoms in the conventional cell
Cell: a = 9.017 Å, b = 3.725 Å, c = 13.854 Å
Hf ×4; neighbours 6 S at 2.49–2.58 Å
Pb ×4; neighbours 8 S at 2.71–3.56 Å
S ×4; neighbours 3 Hf at 2.57 Å, 1 Pb at 3.06 Å
S ×4; neighbours 2 Hf at 2.53 Å, 3 Pb at 2.88–3.39 Å
S ×4; neighbours 1 Hf at 2.49 Å, 4 Pb at 2.71–3.56 Å
Volume 116.3 Å³ per formula unit, formation energy -621 kJ/mol

HfPdSb
Space group Pnma (No. 62), 12 atoms in the conventional cell
Cell: a = 6.614 Å, b = 4.328 Å, c = 7.887 Å
Hf ×4; neighbours 6 Sb at 2.90–3.58 Å, 6 Pd at 3.04–3.19 Å, 6 Hf at 3.39–4.33 Å
Sb ×4; neighbours 4 Pd at 2.62–2.69 Å, 6 Hf at 2.90–3.58 Å
Pd ×4; neighbours 4 Sb at 2.62–2.69 Å, 6 Hf at 3.04–3.19 Å, 2 Pd at 3.29 Å
Volume 56.4 Å³ per formula unit, formation energy -217 kJ/mol

Hf3PdSb7
Space group Pnma (No. 62), 44 atoms in the conventional cell
Cell: a = 17.396 Å, b = 3.940 Å, c = 14.433 Å
Hf ×4; neighbours 9 Sb at 2.95–3.13 Å, 4 Hf at 3.94–4.08 Å
Hf ×4; neighbours 9 Sb at 2.94–3.38 Å, 1 Pd at 3.38 Å, 3 Hf at 3.94–4.08 Å
Hf ×4; neighbours 9 Sb at 2.93–3.87 Å, 1 Pd at 3.27 Å, 3 Hf at 3.94–4.07 Å
Sb ×4; neighbours 2 Pd at 2.69 Å, 3 Hf at 2.93–2.99 Å, 2 Sb at 3.21 Å
Sb ×4; neighbours 2 Pd at 2.66 Å, 3 Hf at 2.95 Å, 2 Sb at 3.14 Å
Sb ×4; neighbours 5 Hf at 2.97–3.14 Å, 2 Sb at 3.21 Å
Sb ×4; neighbours 1 Pd at 2.79 Å, 4 Hf at 2.95 Å
Sb ×4; neighbours 4 Hf at 3.01–3.13 Å, 4 Sb at 3.16–3.17 Å
Sb ×4; neighbours 4 Hf at 2.94–3.00 Å, 4 Sb at 3.08–3.16 Å
Sb ×4; neighbours 1 Pd at 2.64 Å, 4 Hf at 3.01–3.87 Å, 4 Sb at 3.08–3.17 Å
Pd ×4; neighbours 6 Sb at 2.64–2.79 Å, 2 Hf at 3.27–3.38 Å
Volume 247.3 Å³ per formula unit, formation energy -596 kJ/mol